Relaxed crystal structures (calculated, machine-learned potential, ±5 kJ/mol per atom)

NdPdAs
Space group P6_3/mmc (No. 194), 6 atoms in the conventional cell
Cell: a = 4.321 Å, c = 7.659 Å
Nd ×2; neighbours 6 Pd at 3.15 Å, 6 As at 3.15 Å, 8 Nd at 3.83–4.32 Å
As ×2; neighbours 3 Pd at 2.49 Å, 6 Nd at 3.15 Å
Pd ×2; neighbours 3 As at 2.49 Å, 6 Nd at 3.15 Å
Volume 61.9 Å³ per formula unit, formation energy -393 kJ/mol

---

NaPtCd2
Space group Fm-3m (No. 225), 16 atoms in the conventional cell
Cell: a = 6.627 Å
Na ×4; neighbours 8 Cd at 2.87 Å, 6 Pt at 3.31 Å
Cd ×8; neighbours 4 Pt at 2.87 Å, 4 Na at 2.87 Å, 6 Cd at 3.31 Å
Pt ×4; neighbours 8 Cd at 2.87 Å, 6 Na at 3.31 Å
Volume 72.8 Å³ per formula unit, formation energy -92 kJ/mol

---

H4N2O3
Space group Pna2_1 (No. 33), 36 atoms in the conventional cell
Cell: a = 6.683 Å, b = 8.261 Å, c = 6.839 Å
H ×4; neighbours 1 O at 0.98 Å
H ×4; neighbours 1 O at 0.98 Å
H ×4; neighbours 1 O at 0.97 Å
H ×4; neighbours 1 N at 1.03 Å
N ×4; neighbours 1 H at 1.03 Å
N ×4; neighbours 3 O at 1.37–1.43 Å
O ×4; neighbours 1 H at 0.98 Å, 1 N at 1.41 Å
O ×4; neighbours 1 H at 0.98 Å, 1 N at 1.43 Å
O ×4; neighbours 1 H at 0.97 Å, 1 N at 1.37 Å
Volume 94.4 Å³ per formula unit, formation energy 48 kJ/mol

---

Zn3CrS4
Space group P-43m (No. 215), 8 atoms in the conventional cell
Cell: a = 5.444 Å
Zn ×3; neighbours 4 S at 2.34 Å
Cr ×1; neighbours 4 S at 2.40 Å
S ×4; neighbours 3 Zn at 2.34 Å, 1 Cr at 2.40 Å
Volume 161.3 Å³ per formula unit, formation energy -673 kJ/mol